Lowest-energy products of mixtures of solids, 0 K (calculated, machine-learned potential)

OsS2 + 4 Tl = Os + 2 Tl2S   -7 ± 6 kcal/mol
SmF3 + XeF4: no products of lower energy found
PdCl2 + Ru: no products of lower energy found
PbBr2 + Ca = Pb + CaBr2   -97 ± 1.8 kcal/mol
NiCl2 + W: no products of lower energy found
3 AgF + Y = 3 Ag + YF3   -268 ± 3 kcal/mol
Sc2Te3 + La2Te3: no products of lower energy found
GeI2 + LaI3: no products of lower energy found